## Relaxed crystal structure (computed, ±0.7 kcal/mol per atom)

### MgMn6O8F4
Space group P1 (No. 1), 19 atoms in the conventional cell
Cell: a = 4.965 Å, b = 5.487 Å, c = 7.512 Å, α = 87.88 °, β = 84.11 °, γ = 83.06 °
Mg ×1; neighbours 3 F at 1.92–2.11 Å, 3 O at 1.93–2.09 Å
Mn ×1; neighbours 5 O at 1.86–2.52 Å, 1 F at 1.95 Å
Mn ×1; neighbours 4 O at 1.88–1.97 Å, 2 F at 2.13–2.18 Å
Mn ×1; neighbours 4 O at 1.92–2.14 Å, 2 F at 1.95–2.47 Å, 1 Mn at 2.78 Å
Mn ×1; neighbours 4 O at 1.85–2.14 Å, 2 F at 2.06–2.18 Å
Mn ×1; neighbours 4 O at 1.79–2.08 Å, 1 F at 2.08 Å, 1 Mn at 2.78 Å
Mn ×1; neighbours 4 O at 1.87–2.03 Å, 2 F at 2.23–2.29 Å
O ×1; neighbours 3 Mn at 1.92–2.14 Å, 1 Mg at 2.09 Å
O ×1; neighbours 3 Mn at 1.79–2.52 Å
O ×1; neighbours 4 Mn at 1.95–2.08 Å
O ×1; neighbours 3 Mn at 1.86–1.89 Å
O ×1; neighbours 3 Mn at 1.92–2.14 Å, 1 Mg at 1.93 Å
O ×1; neighbours 3 Mn at 1.92–1.99 Å, 1 Mg at 1.99 Å
O ×1; neighbours 3 Mn at 1.87–1.91 Å
O ×1; neighbours 3 Mn at 1.85–2.16 Å
F ×1; neighbours 1 Mg at 2.11 Å, 3 Mn at 2.13–2.23 Å
F ×1; neighbours 3 Mn at 1.95–2.47 Å
F ×1; neighbours 1 Mg at 1.92 Å, 2 Mn at 2.06–2.18 Å
F ×1; neighbours 2 Mn at 1.95–2.29 Å, 1 Mg at 1.97 Å
Volume 202.0 Å³ per formula unit, formation energy -1010 kcal/mol


## Relaxed crystal structure (±0.03 eV/atom)

### MgMn6O8F4
Space group P2/m (No. 10), 19 atoms in the conventional cell
Cell: a = 4.940 Å, b = 8.675 Å, c = 4.971 Å, β = 90.81 °
Mg ×1 at 0.5000 0.0000 0.0000; neighbours 2 F at 1.95 Å, 4 O at 2.05 Å
Mn ×2 at 0.0000 0.6808 0.0000; neighbours 4 O at 1.92–2.22 Å, 2 F at 1.99 Å, 1 Mn at 2.77 Å
Mn ×1 at 0.0000 0.0000 0.0000; neighbours 4 O at 1.88 Å, 2 F at 2.27 Å, 2 Mn at 2.77 Å
Mn ×1 at 0.5000 0.5000 0.5000; neighbours 4 O at 1.90 Å, 2 F at 2.32 Å, 2 Mn at 2.66 Å
Mn ×2 at 0.5000 0.8067 0.5000; neighbours 4 O at 1.80–2.29 Å, 2 F at 2.07 Å, 1 Mn at 2.66 Å
O ×4 at 0.2201 0.8435 0.8588; neighbours 3 Mn at 1.88–2.29 Å, 1 Mg at 2.05 Å
O ×4 at 0.7021 0.6614 0.6641; neighbours 3 Mn at 1.80–2.22 Å
F ×2 at 0.1900 0.5000 0.8470; neighbours 3 Mn at 1.99–2.32 Å
F ×2 at 0.6884 0.0000 0.6587; neighbours 1 Mg at 1.95 Å, 3 Mn at 2.07–2.27 Å
Volume 213.0 Å³ per formula unit, formation energy -2.200 eV/atom